Relaxed crystal structure (calculated, ±3 kJ/mol per atom)

CrC6O6
Space group Pnma (No. 62), 52 atoms in the conventional cell
Cell: a = 11.393 Å, b = 10.831 Å, c = 6.154 Å
Cr ×4 at 0.3725 0.7500 0.5605; neighbours 6 C at 1.90 Å
C ×8 at 0.7260 0.3757 0.5590; neighbours 1 O at 1.14 Å, 1 Cr at 1.91 Å
C ×8 at 0.5274 0.3740 0.3211; neighbours 1 O at 1.14 Å, 1 Cr at 1.91 Å
C ×4 at 0.4626 0.7500 0.2991; neighbours 1 O at 1.14 Å, 1 Cr at 1.91 Å
C ×4 at 0.7811 0.7500 0.6805; neighbours 1 O at 1.14 Å, 1 Cr at 1.90 Å
O ×8 at 0.7162 0.5485 0.1305; neighbours 1 C at 1.14 Å
O ×4 at 0.4844 0.2500 0.8585; neighbours 1 C at 1.14 Å
O ×8 at 0.0334 0.5521 0.7515; neighbours 1 C at 1.14 Å
O ×4 at 0.7740 0.2500 0.0252; neighbours 1 C at 1.14 Å
Volume 189.9 Å³ per formula unit, formation energy -1043 kJ/mol